## Crystal structures (computed, ±1.2 kcal/mol per atom)

CeOs4B4
Space group P4_2/n (No. 86), 18 atoms in the conventional cell
Cell: a = 7.548 Å, c = 3.992 Å
Ce ×2; neighbours 12 B at 2.90–3.46 Å, 12 Os at 3.18–3.72 Å, 2 Ce at 3.99 Å
B ×8; neighbours 1 B at 1.78 Å, 5 Os at 2.12–2.77 Å, 3 Ce at 2.90–3.46 Å
Os ×8; neighbours 5 B at 2.12–2.77 Å, 6 Os at 2.71–2.90 Å, 3 Ce at 3.18–3.72 Å
Volume 113.7 Å³ per formula unit, formation energy -78 kcal/mol

CaY
Space group Cmmm (No. 65), 4 atoms in the conventional cell
Cell: a = 4.062 Å, b = 5.839 Å, c = 6.093 Å
Ca ×2; neighbours 6 Ca at 3.56–4.06 Å, 8 Y at 3.66–4.22 Å
Y ×2; neighbours 6 Y at 3.56–4.06 Å, 8 Ca at 3.66–4.22 Å
Volume 72.3 Å³ per formula unit, formation energy 8 kcal/mol

## Crystal structures (±0.05 eV/atom)

MgCo3TiO8
Space group Cm (No. 8), 26 atoms in the conventional cell
Cell: a = 9.794 Å, b = 5.584 Å, c = 6.016 Å, β = 125.97 °
Mg ×2 at 0.5083 0.5000 0.4983; neighbours 6 O at 2.04–2.21 Å
Ti ×2 at 0.9785 0.0000 0.9688; neighbours 6 O at 1.83–2.10 Å, 4 Co at 2.76–2.80 Å
Co ×2 at 0.0027 0.5000 0.0051; neighbours 6 O at 1.92–1.96 Å, 2 Ti at 2.80 Å
Co ×4 at 0.2520 0.7542 0.0097; neighbours 6 O at 1.82–1.92 Å, 1 Ti at 2.76 Å
O ×4 at 0.5131 0.2508 0.7881; neighbours 2 Co at 1.89–1.96 Å, 1 Ti at 1.91 Å, 1 Mg at 2.21 Å
O ×2 at 0.7500 0.0000 0.7941; neighbours 1 Ti at 1.83 Å, 2 Co at 1.92 Å
O ×2 at 0.7613 0.5000 0.8040; neighbours 3 Co at 1.89–1.92 Å, 1 Mg at 2.04 Å
O ×2 at 0.2445 0.5000 0.2109; neighbours 3 Co at 1.89–1.92 Å, 1 Mg at 2.10 Å
O ×2 at 0.2433 0.0000 0.1985; neighbours 2 Co at 1.82 Å, 1 Ti at 2.10 Å
O ×4 at 0.4898 0.2537 0.2124; neighbours 2 Co at 1.89–1.94 Å, 1 Ti at 1.96 Å, 1 Mg at 2.13 Å
Volume 133.1 Å³ per formula unit, formation energy -1.853 eV/atom

Mg6LaFe
Space group Amm2 (No. 38), 16 atoms in the conventional cell
Cell: a = 4.960 Å, b = 5.998 Å, c = 12.837 Å
La ×2 at 0.5000 0.5000 0.1957; neighbours 2 Fe at 3.12 Å, 14 Mg at 3.26–4.06 Å, 2 La at 4.96 Å
Mg ×4 at 0.5000 0.2467 0.4387; neighbours 1 Fe at 2.87 Å, 8 Mg at 2.96–3.49 Å, 2 La at 3.47–3.61 Å
Mg ×4 at 0.0000 0.7549 0.0759; neighbours 6 Mg at 2.94–3.13 Å, 2 Fe at 2.96 Å, 2 La at 3.29 Å
Mg ×2 at 0.0000 0.0000 0.2862; neighbours 8 Mg at 3.07–3.49 Å, 2 Fe at 3.20 Å, 4 La at 4.06 Å
Mg ×2 at 0.0000 0.5000 0.3606; neighbours 8 Mg at 3.08–3.15 Å, 2 La at 3.26 Å
Fe ×2 at 0.5000 0.0000 0.1281; neighbours 8 Mg at 2.87–3.20 Å, 2 La at 3.12 Å
Volume 191.0 Å³ per formula unit, formation energy 0.156 eV/atom

ZrCoSb
Space group F-43m (No. 216), 12 atoms in the conventional cell
Cell: a = 6.289 Å
Zr ×4 at 0.7500 0.2500 0.2500; neighbours 4 Sb at 2.72 Å, 6 Co at 3.14 Å
Co ×4 at 0.2500 0.2500 0.2500; neighbours 4 Sb at 2.72 Å, 6 Zr at 3.14 Å
Sb ×4 at 0.5000 0.5000 0.5000; neighbours 4 Co at 2.72 Å, 4 Zr at 2.72 Å
Volume 62.2 Å³ per formula unit, formation energy 0.020 eV/atom